Relaxed crystal structure (computed, ±1.2 kcal/mol per atom)

### Ca4CrN4
Space group Pnma (No. 62), 36 atoms in the conventional cell
Cell: a = 11.059 Å, b = 4.910 Å, c = 10.935 Å
Ca ×4 at 0.5942 0.7500 0.1852; neighbours 6 N at 2.45–2.93 Å
Ca ×4 at 0.2719 0.7500 0.9767; neighbours 5 N at 2.32–3.15 Å
Ca ×4 at 0.9417 0.7500 0.8880; neighbours 5 N at 2.38–2.51 Å
Ca ×4 at 0.6287 0.7500 0.8397; neighbours 4 N at 2.29–2.53 Å
Cr ×4 at 0.8689 0.7500 0.1472; neighbours 3 N at 1.70–1.76 Å
N ×4 at 0.3333 0.7500 0.1990; neighbours 1 Cr at 1.73 Å, 5 Ca at 2.52–2.93 Å
N ×4 at 0.4219 0.7500 0.8285; neighbours 5 Ca at 2.29–2.47 Å
N ×4 at 0.7624 0.7500 0.0273; neighbours 1 Cr at 1.76 Å, 5 Ca at 2.48–2.54 Å
N ×4 at 0.0168 0.7500 0.1044; neighbours 1 Cr at 1.70 Å, 5 Ca at 2.45–3.15 Å
Volume 148.4 Å³ per formula unit, formation energy -186 kcal/mol